## Crystal structures of Eu2BiSbO6 (calculated, ±1.5 kcal/mol)

A) Fm-3m, 148.9 Å³ per formula unit, energy above the lowest 15.5 kcal/mol
   Eu: 12 O at 2.98 Å
   Bi: 6 O at 2.24 Å
   Sb: 6 O at 1.96 Å
   O: 1 Sb at 1.96 Å, 1 Bi at 2.24 Å, 4 Eu at 2.98 Å
B) Pn-3, 146.4 Å³ per formula unit, energy above the lowest 0.0 kcal/mol
   Eu: 12 O at 2.95 Å
   Eu: 8 O at 2.51–3.04 Å
   Bi: 6 O at 2.30 Å
   Sb: 6 O at 1.98 Å
   O: 1 Sb at 1.98 Å, 1 Bi at 2.30 Å, 3 Eu at 2.51–3.04 Å

---

## Crystal structures of Eu2GeS4 (±1.1 kcal/mol)

A) P2_1/m, 168.1 Å³ per formula unit, relative energy 0.5 kcal/mol
   Eu: 8 S at 2.94–3.49 Å
   Eu: 8 S at 2.96–3.43 Å
   Ge: 4 S at 2.20 Å
   S: 1 Ge at 2.20 Å, 4 Eu at 3.00–3.49 Å
   S: 1 Ge at 2.20 Å, 4 Eu at 2.94–3.43 Å
   S: 1 Ge at 2.20 Å, 4 Eu at 2.98–3.07 Å

B) P2_1, 169.7 Å³ per formula unit, relative energy 0.0 kcal/mol
   Eu: 7 S at 2.95–3.15 Å
   Eu: 7 S at 2.97–3.11 Å
   Ge: 4 S at 2.20 Å
   S: 1 Ge at 2.20 Å, 3 Eu at 3.02–3.15 Å
   S: 1 Ge at 2.20 Å, 3 Eu at 2.95–3.11 Å
   S: 1 Ge at 2.20 Å, 4 Eu at 2.97–3.07 Å
   S: 1 Ge at 2.21 Å, 4 Eu at 2.99–3.07 Å

---

## Crystal structures of Eu2HoTaO6 (±7 meV/atom)

1) P2_1/c, 138.5 Å³ per formula unit, energy above the lowest 0 meV/atom; a = 5.774 Å, b = 5.851 Å, c = 10.008 Å, β = 125.0 °
   Eu (0.241, 0.537, 0.250): 8 O at 2.49–2.92 Å
   Ho (0.500, 0.500, 0.000): 6 O at 2.23 Å
   Ta (0.000, 0.500, 0.500): 6 O at 1.99 Å
   O (0.319, 0.975, 0.235): 1 Ta at 1.99 Å, 1 Ho at 2.23 Å, 2 Eu at 2.49–2.62 Å
   O (0.231, 0.198, 0.957): 1 Ta at 1.99 Å, 1 Ho at 2.23 Å, 3 Eu at 2.52–2.92 Å
   O (0.852, 0.225, 0.547): 1 Ta at 2.00 Å, 1 Ho at 2.23 Å, 3 Eu at 2.51–2.92 Å

2) Fm-3m, 143.0 Å³ per formula unit, energy above the lowest 74 meV/atom; a = 8.300 Å
   Eu (0.750, 0.750, 0.750): 12 O at 2.94 Å
   Ho (0.000, 0.000, 0.000): 6 O at 2.18 Å
   Ta (0.000, 0.500, 0.000): 6 O at 1.97 Å
   O (0.737, 0.000, 0.000): 1 Ta at 1.97 Å, 1 Ho at 2.18 Å, 4 Eu at 2.94 Å

---

## Crystal structures of Eu2Mo3O12 (±11 kJ/mol)

a) Pba2, 289.2 Å³ per formula unit, energy above the lowest 41.4 kJ/mol
   Eu: 7 O at 2.27–2.44 Å
   Mo: 4 O at 1.75–1.80 Å
   O: 1 Mo at 1.75–1.80 Å, 1 to 2 Eu at 2.27–2.44 Å
b) C2/c, 232.9 Å³ per formula unit, energy above the lowest 0.0 kJ/mol
   Eu: 8 O at 2.35–2.44 Å
   Mo: 4 to 5 O at 1.73–2.23 Å
   O: 1 to 2 Mo at 1.73–2.23 Å, 1 to 2 Eu at 2.35–2.44 Å

---

## Crystal structures of Eu2N (±0.5 kcal/mol)

1) Fd-3m, 76.0 Å³ per formula unit, relative energy 0.0 kcal/mol
   Eu: 3 N at 2.56 Å
   N: 6 Eu at 2.56 Å

2) P4_2/mnm, 72.3 Å³ per formula unit, relative energy 5.8 kcal/mol
   Eu: 3 N at 2.53–2.70 Å
   N: 6 Eu at 2.53–2.70 Å

---

## Crystal structures of Eu2O3 (±0.8 kcal/mol)

a) P-3m1, 70.7 Å³ per formula unit, energy above the lowest 3.2 kcal/mol; a = 3.731 Å, c = 5.863 Å
   Eu (0.667, 0.333, 0.753): 7 O at 2.24–2.59 Å
   O (0.000, 0.000, 0.000): 6 Eu at 2.59 Å
   O (0.667, 0.333, 0.353): 4 Eu at 2.24–2.35 Å
b) C2/m, 72.2 Å³ per formula unit, energy above the lowest 2.5 kcal/mol; a = 14.054 Å, b = 3.576 Å, c = 8.755 Å, β = 100.0 °
   Eu (0.810, 0.500, 0.362): 7 O at 2.27–2.73 Å
   Eu (0.865, 0.500, 0.011): 7 O at 2.27–2.61 Å
   Eu (0.533, 0.500, 0.313): 7 O at 2.23–3.15 Å
   O (0.795, 0.000, 0.875): 5 Eu at 2.27–3.15 Å
   O (0.872, 0.000, 0.215): 5 Eu at 2.28–2.52 Å
   O (0.500, 0.000, 0.500): 6 Eu at 2.52–2.73 Å
   O (0.528, 0.000, 0.157): 4 Eu at 2.24–2.42 Å
   O (0.825, 0.000, 0.528): 4 Eu at 2.23–2.29 Å
c) Ia-3, 78.8 Å³ per formula unit, energy above the lowest 0.0 kcal/mol; a = 10.805 Å
   Eu (0.500, 0.000, 0.500): 6 O at 2.33 Å
   Eu (0.750, 0.280, 0.500): 6 O at 2.29–2.38 Å
   O (0.100, 0.360, 0.130): 4 Eu at 2.29–2.38 Å